# Relaxed crystal structures (computed, ±0.03 eV/atom)

MgTe2O7
Space group P-1 (No. 2), 20 atoms in the conventional cell
Cell: a = 6.588 Å, b = 6.967 Å, c = 7.222 Å, α = 94.87 °, β = 103.79 °, γ = 105.73 °
Mg ×2 at 0.2838 0.7797 0.4324; neighbours 6 O at 2.01–2.19 Å
Te ×2 at 0.8306 0.7597 0.5825; neighbours 4 O at 1.78–1.88 Å
Te ×2 at 0.7253 0.1487 0.0622; neighbours 5 O at 1.78–2.01 Å
O ×2 at 0.2355 0.7084 0.7050; neighbours 1 Te at 1.80 Å, 1 Mg at 2.15 Å
O ×2 at 0.5938 0.8671 0.0232; neighbours 2 Te at 1.88–2.01 Å
O ×2 at 0.3760 0.1092 0.4669; neighbours 1 Te at 1.82 Å, 2 Mg at 2.08–2.19 Å
O ×2 at 0.7121 0.5076 0.6141; neighbours 1 Te at 1.78 Å, 1 Mg at 2.01 Å
O ×2 at 0.2082 0.7405 0.1368; neighbours 1 Te at 1.78 Å, 1 Mg at 2.05 Å
O ×2 at 0.9869 0.8931 0.8337; neighbours 2 Te at 1.88–1.98 Å
O ×2 at 0.9701 0.7980 0.3967; neighbours 1 Te at 1.80 Å, 1 Mg at 2.06 Å
Volume 153.0 Å³ per formula unit, formation energy -1.312 eV/atom

---

Tl4MgV4Te4O20
Space group P1 (No. 1), 33 atoms in the conventional cell
Cell: a = 6.970 Å, b = 8.077 Å, c = 8.948 Å, α = 90.99 °, β = 91.07 °, γ = 91.22 °
Mg ×1 at 0.0841 0.8997 0.9660; neighbours 4 O at 1.90–2.14 Å
Tl ×1 at 0.9304 0.2361 0.9037; neighbours 4 O at 2.47–2.74 Å
Tl ×1 at 0.5314 0.0788 0.6172; neighbours 7 O at 2.63–3.12 Å
Tl ×1 at 0.4947 0.5844 0.3965; neighbours 7 O at 2.69–3.09 Å
Tl ×1 at 0.9718 0.5741 0.1537; neighbours 4 O at 2.51–2.70 Å
V ×1 at 0.6889 0.2058 0.2602; neighbours 6 O at 1.64–2.32 Å
V ×1 at 0.8162 0.6958 0.7452; neighbours 6 O at 1.67–2.28 Å
V ×1 at 0.1831 0.2047 0.2379; neighbours 6 O at 1.69–2.23 Å
V ×1 at 0.3174 0.7009 0.7418; neighbours 6 O at 1.65–2.28 Å
Te ×1 at 0.0354 0.9026 0.4723; neighbours 3 O at 1.84–1.91 Å
Te ×1 at 0.9932 0.3896 0.5348; neighbours 4 O at 1.86–2.42 Å
Te ×1 at 0.4677 0.4094 0.9721; neighbours 3 O at 1.85–1.90 Å
Te ×1 at 0.5512 0.8995 0.0350; neighbours 3 O at 1.88–1.91 Å
O ×1 at 0.0693 0.7274 0.8192; neighbours 2 V at 1.88 Å, 1 Mg at 1.90 Å
O ×1 at 0.8870 0.9426 0.6366; neighbours 1 Te at 1.84 Å, 1 V at 2.28 Å, 1 Tl at 2.74 Å
O ×1 at 0.9238 0.2665 0.1785; neighbours 2 V at 1.86–1.95 Å, 2 Tl at 2.47–2.51 Å
O ×1 at 0.1450 0.4366 0.3717; neighbours 1 Te at 1.86 Å, 1 V at 2.23 Å, 2 Tl at 2.56–2.69 Å
O ×1 at 0.7311 0.0173 0.3165; neighbours 1 V at 1.64 Å, 1 Tl at 3.09 Å
O ×1 at 0.4435 0.2228 0.3020; neighbours 2 V at 1.77–1.90 Å, 2 Tl at 3.04–3.12 Å
O ×1 at 0.1109 0.1284 0.4428; neighbours 2 Te at 1.91–2.42 Å, 1 V at 2.01 Å
O ×1 at 0.7785 0.5124 0.8229; neighbours 1 V at 1.67 Å, 1 Tl at 2.60 Å
O ×1 at 0.5867 0.7505 0.6946; neighbours 2 V at 1.72–1.97 Å, 2 Tl at 2.79–3.02 Å
O ×1 at 0.4061 0.6343 0.9498; neighbours 1 Te at 1.89 Å, 1 V at 2.04 Å
O ×1 at 0.7828 0.8552 0.9332; neighbours 1 Te at 1.91 Å, 1 V at 2.12 Å, 1 Mg at 2.14 Å
O ×1 at 0.6261 0.4500 0.1375; neighbours 1 Te at 1.85 Å, 1 V at 2.32 Å, 2 Tl at 2.59–2.72 Å
O ×1 at 0.2376 0.3539 0.0714; neighbours 1 Te at 1.90 Å, 1 V at 1.97 Å, 2 Tl at 2.70–2.74 Å
O ×1 at 0.6145 0.1294 0.0508; neighbours 1 Te at 1.90 Å, 1 V at 2.02 Å, 1 Tl at 2.72 Å
O ×1 at 0.2671 0.8460 0.5714; neighbours 1 Te at 1.90 Å, 1 V at 1.97 Å, 2 Tl at 2.63–3.09 Å
O ×1 at 0.3045 0.5098 0.6737; neighbours 1 V at 1.65 Å, 1 Tl at 2.90 Å
O ×1 at 0.3641 0.9343 0.8852; neighbours 1 Te at 1.88 Å, 1 Mg at 2.11 Å, 1 V at 2.28 Å, 1 Tl at 2.94 Å
O ×1 at 0.1687 0.0151 0.1541; neighbours 1 V at 1.69 Å, 1 Mg at 1.98 Å
O ×1 at 0.7566 0.3383 0.4352; neighbours 1 Te at 1.89 Å, 1 V at 1.93 Å, 2 Tl at 2.75–3.10 Å
O ×1 at 0.9092 0.6165 0.5594; neighbours 1 V at 1.90 Å, 1 Te at 1.95 Å
Volume 503.5 Å³ per formula unit, formation energy -1.692 eV/atom

---

Tl4MgV4Te4O20
Space group P1 (No. 1), 33 atoms in the conventional cell
Cell: a = 7.241 Å, b = 7.892 Å, c = 9.068 Å, α = 86.77 °, β = 85.98 °, γ = 84.98 °
Mg ×1 at 0.1563 0.1450 0.0258; neighbours 4 O at 1.95–2.02 Å
Tl ×1 at 0.9244 0.0640 0.8312; neighbours 4 O at 2.28–2.91 Å
Tl ×1 at 0.4772 0.0855 0.6152; neighbours 7 O at 2.78–3.10 Å
Tl ×1 at 0.4825 0.6015 0.3858; neighbours 6 O at 2.62–2.97 Å
Tl ×1 at 0.9668 0.5800 0.1061; neighbours 6 O at 2.68–3.06 Å
V ×1 at 0.7340 0.2154 0.2554; neighbours 6 O at 1.65–2.22 Å
V ×1 at 0.7576 0.7199 0.7366; neighbours 6 O at 1.66–2.38 Å
V ×1 at 0.2354 0.2388 0.2866; neighbours 6 O at 1.66–2.17 Å
V ×1 at 0.2749 0.6833 0.7526; neighbours 5 O at 1.63–2.08 Å
Te ×1 at 0.0351 0.9037 0.4621; neighbours 4 O at 1.89–2.45 Å
Te ×1 at 0.9596 0.4072 0.5331; neighbours 4 O at 1.87–2.43 Å
Te ×1 at 0.5039 0.4072 0.9693; neighbours 3 O at 1.85–1.93 Å
Te ×1 at 0.5048 0.9290 0.0595; neighbours 4 O at 1.88–2.16 Å
O ×1 at 0.0594 0.7395 0.8200; neighbours 2 V at 1.67–2.38 Å, 2 Tl at 2.67–2.88 Å
O ×1 at 0.8562 0.9448 0.6207; neighbours 1 Te at 1.89 Å, 1 V at 2.16 Å, 2 Tl at 2.28–2.87 Å
O ×1 at 0.9779 0.2399 0.1772; neighbours 2 V at 1.88–2.17 Å, 1 Mg at 1.95 Å, 1 Tl at 2.72 Å
O ×1 at 0.1304 0.4540 0.3744; neighbours 1 Te at 1.87 Å, 1 V at 1.98 Å, 2 Tl at 2.87–2.90 Å
O ×1 at 0.7468 0.0244 0.3396; neighbours 1 V at 1.65 Å, 1 Tl at 3.09 Å
O ×1 at 0.4522 0.2520 0.3310; neighbours 2 V at 1.66–2.11 Å, 2 Tl at 2.84–2.86 Å
O ×1 at 0.1073 0.1330 0.4594; neighbours 2 Te at 1.93–2.43 Å, 1 V at 1.95 Å, 1 Tl at 3.10 Å
O ×1 at 0.7797 0.5283 0.8218; neighbours 1 V at 1.66 Å, 1 Tl at 3.06 Å
O ×1 at 0.5421 0.7373 0.6750; neighbours 2 V at 1.69–2.08 Å, 2 Tl at 2.78–2.96 Å
O ×1 at 0.3900 0.6345 0.9341; neighbours 1 V at 1.90 Å, 1 Te at 1.93 Å
O ×1 at 0.7145 0.8650 0.8854; neighbours 1 V at 1.81 Å, 1 Te at 2.16 Å, 1 Tl at 2.29 Å
O ×1 at 0.6350 0.4507 0.1296; neighbours 1 Te at 1.85 Å, 1 V at 2.22 Å, 2 Tl at 2.68–2.79 Å
O ×1 at 0.2804 0.3481 0.0761; neighbours 1 Te at 1.91 Å, 1 Mg at 1.99 Å, 1 V at 2.07 Å, 1 Tl at 2.80 Å
O ×1 at 0.6368 0.1264 0.0666; neighbours 1 Te at 1.90 Å, 1 V at 2.08 Å, 1 Tl at 2.91 Å
O ×1 at 0.2408 0.8340 0.5767; neighbours 1 Te at 1.90 Å, 1 V at 1.95 Å, 2 Tl at 2.78–2.97 Å
O ×1 at 0.2706 0.4934 0.6909; neighbours 1 V at 1.63 Å
O ×1 at 0.3535 0.0106 0.9069; neighbours 1 Te at 1.88 Å, 1 Mg at 1.99 Å, 1 Tl at 2.78 Å
O ×1 at 0.2861 0.0162 0.1934; neighbours 1 V at 1.99 Å, 1 Mg at 2.02 Å, 1 Te at 2.02 Å
O ×1 at 0.7604 0.3696 0.4210; neighbours 1 Te at 1.88 Å, 1 V at 2.02 Å, 1 Tl at 2.62 Å
O ×1 at 0.8922 0.6447 0.5520; neighbours 2 Te at 1.91–2.45 Å, 1 V at 1.97 Å
Volume 514.4 Å³ per formula unit, formation energy -1.682 eV/atom

---

MgVTe4O12
Space group P1 (No. 1), 18 atoms in the conventional cell
Cell: a = 5.634 Å, b = 6.246 Å, c = 7.817 Å, α = 101.56 °, β = 90.74 °, γ = 94.81 °
Mg ×1 at 0.9776 0.5583 0.1951; neighbours 5 O at 1.98–2.33 Å
V ×1 at 0.0388 0.6094 0.6969; neighbours 6 O at 1.63–2.24 Å
Te ×1 at 0.9765 0.0284 0.0409; neighbours 5 O at 1.82–2.00 Å
Te ×1 at 0.5649 0.4281 0.4919; neighbours 3 O at 1.84–1.98 Å
Te ×1 at 0.9888 0.0508 0.4785; neighbours 3 O at 1.85–1.93 Å
Te ×1 at 0.4148 0.4504 0.9947; neighbours 3 O at 1.84–1.96 Å
O ×1 at 0.2722 0.7209 0.6156; neighbours 1 V at 1.63 Å
O ×1 at 0.1422 0.1230 0.2749; neighbours 2 Te at 1.93–2.00 Å
O ×1 at 0.2756 0.1466 0.9648; neighbours 2 Te at 1.93–1.96 Å
O ×1 at 0.1307 0.3027 0.6213; neighbours 1 Te at 1.85 Å, 1 V at 2.00 Å
O ×1 at 0.8087 0.2697 0.0790; neighbours 1 Te at 1.82 Å, 1 Mg at 2.00 Å
O ×1 at 0.3286 0.5469 0.2220; neighbours 1 Te at 1.84 Å, 1 Mg at 1.99 Å
O ×1 at 0.6846 0.4782 0.7177; neighbours 1 Te at 1.84 Å, 1 V at 2.11 Å
O ×1 at 0.1468 0.5836 0.9290; neighbours 1 Te at 1.90 Å, 1 V at 1.95 Å, 1 Mg at 2.33 Å
O ×1 at 0.8521 0.5771 0.4378; neighbours 1 Te at 1.89 Å, 1 Mg at 2.02 Å, 1 V at 2.24 Å
O ×1 at 0.8239 0.8127 0.1428; neighbours 1 Te at 1.86 Å, 1 Mg at 1.98 Å
O ×1 at 0.9032 0.8916 0.8105; neighbours 1 Te at 1.86 Å, 1 V at 2.02 Å
O ×1 at 0.6812 0.1331 0.4365; neighbours 2 Te at 1.89–1.98 Å
Volume 268.4 Å³ per formula unit, formation energy -1.451 eV/atom


### MgVTe4O12
Space group P1 (No. 1), 18 atoms in the conventional cell
Cell: a = 5.188 Å, b = 5.891 Å, c = 8.606 Å, α = 106.10 °, β = 91.08 °, γ = 92.30 °
Mg ×1 at 0.4979 0.0116 0.1600; neighbours 6 O at 2.00–2.22 Å
V ×1 at 0.9738 0.9248 0.3041; neighbours 6 O at 1.66–2.22 Å
Te ×1 at 0.0487 0.9702 0.9508; neighbours 3 O at 1.84–1.95 Å
Te ×1 at 0.4799 0.9502 0.5043; neighbours 6 O at 1.89–1.99 Å
Te ×1 at 0.0145 0.5093 0.5157; neighbours 4 O at 1.79–2.36 Å
Te ×1 at 0.5300 0.3656 0.8896; neighbours 3 O at 1.83–1.95 Å
O ×1 at 0.6844 0.1315 0.3875; neighbours 1 Te at 1.96 Å, 1 V at 1.99 Å, 1 Mg at 2.09 Å
O ×1 at 0.8878 0.5533 0.7133; neighbours 1 Te at 1.79 Å
O ×1 at 0.6568 0.2444 0.0486; neighbours 1 Te at 1.83 Å, 1 Mg at 2.04 Å
O ×1 at 0.7970 0.7675 0.4579; neighbours 2 Te at 1.99–2.09 Å, 1 V at 2.03 Å
O ×1 at 0.1829 0.2436 0.8856; neighbours 2 Te at 1.91–1.95 Å
O ×1 at 0.6325 0.1014 0.7121; neighbours 2 Te at 1.90–1.95 Å
O ×1 at 0.3166 0.7861 0.3003; neighbours 1 Te at 1.92 Å, 1 V at 1.98 Å, 1 Mg at 2.22 Å
O ×1 at 0.8114 0.7707 0.1379; neighbours 1 V at 1.66 Å, 1 Mg at 2.18 Å
O ×1 at 0.1989 0.1495 0.5179; neighbours 2 Te at 1.89–2.36 Å, 1 V at 2.22 Å
O ×1 at 0.3437 0.8075 0.9506; neighbours 1 Te at 1.84 Å, 1 Mg at 2.00 Å
O ×1 at 0.1299 0.1283 0.1771; neighbours 1 Te at 1.94 Å, 1 V at 1.99 Å, 1 Mg at 2.05 Å
O ×1 at 0.3131 0.7281 0.6008; neighbours 2 Te at 1.92–1.97 Å
Volume 252.4 Å³ per formula unit, formation energy -1.475 eV/atom

### Mg4V5Te3O18
Space group C2 (No. 5), 120 atoms in the conventional cell
Cell: a = 14.729 Å, b = 9.062 Å, c = 10.464 Å, β = 93.56 °
Mg ×4 at 0.2967 0.6437 0.8236; neighbours 4 O at 1.95–2.05 Å
Mg ×4 at 0.9740 0.3463 0.7122; neighbours 5 O at 1.96–2.30 Å
Mg ×4 at 0.9786 0.6640 0.2144; neighbours 6 O at 2.01–2.57 Å
Mg ×4 at 0.2952 0.3595 0.3164; neighbours 4 O at 1.95–2.02 Å
V ×4 at 0.8453 0.1655 0.4893; neighbours 6 O at 1.95–2.16 Å
V ×4 at 0.3468 0.3478 0.9753; neighbours 6 O at 1.66–2.28 Å
V ×4 at 0.1633 0.3041 0.7958; neighbours 6 O at 1.83–2.14 Å
V ×4 at 0.1671 0.6865 0.3010; neighbours 6 O at 1.86–2.12 Å
V ×2 at 0.0000 0.8227 0.5000; neighbours 6 O at 1.91–2.12 Å
V ×2 at 0.0000 0.1679 0.0000; neighbours 6 O at 1.86–2.15 Å
Te ×4 at 0.8460 0.5018 0.4443; neighbours 5 O at 1.93–2.41 Å
Te ×4 at 0.9995 0.0066 0.7435; neighbours 5 O at 1.90–2.27 Å
Te ×4 at 0.8451 0.4996 0.9482; neighbours 5 O at 1.99–2.30 Å
O ×4 at 0.7287 0.6799 0.3633; neighbours 1 V at 1.95 Å, 2 Mg at 1.98–2.00 Å
O ×4 at 0.9195 0.1684 0.3267; neighbours 1 Te at 2.05 Å, 2 V at 2.08–2.11 Å, 1 Mg at 2.30 Å
O ×4 at 0.9179 0.2861 0.0802; neighbours 2 V at 1.83–1.86 Å
O ×4 at 0.5897 0.4938 0.9841; neighbours 2 V at 1.66–2.07 Å
O ×4 at 0.9107 0.5230 0.7880; neighbours 1 Te at 2.00 Å, 2 Mg at 2.04–2.07 Å, 1 V at 2.06 Å
O ×4 at 0.9259 0.8252 0.3293; neighbours 2 Mg at 1.95–2.07 Å, 1 V at 2.03 Å, 1 Te at 2.14 Å
O ×4 at 0.0734 0.1812 0.1836; neighbours 2 Mg at 1.95–2.00 Å, 1 Te at 2.08 Å, 1 V at 2.15 Å
O ×4 at 0.2452 0.4560 0.8837; neighbours 1 Mg at 1.98 Å, 2 V at 1.98–2.01 Å, 1 Te at 2.30 Å
O ×4 at 0.9103 0.3505 0.5427; neighbours 1 Te at 1.93 Å, 1 Mg at 1.96 Å, 1 V at 1.99 Å
O ×4 at 0.7485 0.5363 0.6016; neighbours 1 Mg at 1.95 Å, 2 V at 2.01–2.07 Å, 1 Te at 2.27 Å
O ×4 at 0.0895 0.8205 0.1897; neighbours 2 V at 1.99–2.03 Å, 1 Mg at 2.19 Å, 1 Te at 2.27 Å
O ×4 at 0.7735 0.3263 0.3749; neighbours 1 Te at 2.02 Å, 3 V at 2.07–2.13 Å
O ×4 at 0.0844 0.4737 0.7140; neighbours 2 Mg at 1.99–2.12 Å, 1 Te at 2.02 Å, 1 V at 2.08 Å
O ×4 at 0.0969 0.6696 0.9523; neighbours 1 V at 1.95 Å, 1 Mg at 2.01 Å, 1 Te at 2.02 Å
O ×4 at 0.7380 0.3383 0.8732; neighbours 2 Mg at 2.02–2.05 Å, 1 V at 2.08 Å, 1 Te at 2.26 Å
O ×4 at 0.2311 0.6617 0.1280; neighbours 1 Te at 1.99 Å, 3 V at 2.10–2.28 Å
O ×4 at 0.0797 0.6885 0.4222; neighbours 2 V at 1.86–1.91 Å, 1 Te at 2.41 Å, 1 Mg at 2.57 Å
O ×4 at 0.5683 0.5007 0.4168; neighbours 1 Te at 1.90 Å, 2 V at 2.12–2.16 Å
Volume 348.5 Å³ per formula unit, formation energy -2.175 eV/atom

### MgWTe3O12
Space group P1 (No. 1), 17 atoms in the conventional cell
Cell: a = 5.059 Å, b = 5.437 Å, c = 7.715 Å, α = 93.08 °, β = 90.82 °, γ = 90.02 °
Mg ×1 at 0.4953 0.8957 0.7950; neighbours 6 O at 1.91–2.34 Å
Te ×1 at 0.9866 0.9944 0.5299; neighbours 6 O at 1.84–2.29 Å
Te ×1 at 0.5031 0.4735 0.0034; neighbours 6 O at 1.84–2.04 Å
Te ×1 at 0.5000 0.4665 0.4796; neighbours 6 O at 1.93–2.38 Å
W ×1 at 0.0047 0.9897 0.0362; neighbours 6 O at 1.73–2.25 Å
O ×1 at 0.3055 0.8462 0.5796; neighbours 2 Te at 1.85–2.38 Å, 1 Mg at 1.91 Å
O ×1 at 0.1198 0.9947 0.2481; neighbours 1 W at 1.73 Å, 1 Te at 2.29 Å
O ×1 at 0.3140 0.1768 0.9383; neighbours 1 Te at 1.92 Å, 1 W at 2.04 Å, 1 Mg at 2.06 Å
O ×1 at 0.1582 0.3023 0.5423; neighbours 2 Te at 1.88–2.02 Å
O ×1 at 0.8144 0.2879 0.0595; neighbours 1 W at 1.89 Å, 1 Te at 1.93 Å
O ×1 at 0.3834 0.4796 0.2299; neighbours 2 Te at 1.86–2.01 Å
O ×1 at 0.6048 0.5195 0.7790; neighbours 2 Te at 1.84–2.36 Å, 1 Mg at 2.12 Å
O ×1 at 0.2203 0.7142 0.9514; neighbours 1 W at 1.94 Å, 1 Te at 1.99 Å, 1 Mg at 2.13 Å
O ×1 at 0.8413 0.7032 0.4391; neighbours 2 Te at 1.84–2.19 Å
O ×1 at 0.7096 0.7936 0.0522; neighbours 1 W at 1.84 Å, 1 Te at 2.04 Å, 1 Mg at 2.34 Å
O ×1 at 0.8605 0.0042 0.7596; neighbours 1 Te at 1.89 Å, 1 Mg at 1.97 Å, 1 W at 2.25 Å
O ×1 at 0.6849 0.1599 0.4327; neighbours 2 Te at 1.93 Å
Volume 211.9 Å³ per formula unit, formation energy -1.453 eV/atom